Relaxed crystal structures (calculated, from a machine-learned potential, ±1.2 kcal/mol per atom)

OsTe2
Space group Pa-3 (No. 205), 12 atoms in the conventional cell
Cell: a = 6.387 Å
Te ×8 at 0.3728 0.1272 0.8728; neighbours 3 Os at 2.64 Å, 1 Te at 2.81 Å
Os ×4 at 0.0000 0.5000 0.5000; neighbours 6 Te at 2.64 Å
Volume 65.1 Å³ per formula unit, formation energy -12 kcal/mol

Na18Zn20Ta4Si3S33O144
Space group P1 (No. 1), 222 atoms in the conventional cell
Cell: a = 8.600 Å, b = 14.978 Å, c = 21.974 Å, α = 89.87 °, β = 89.65 °, γ = 89.94 °
Na: neighbours 5 to 9 O at 2.22–3.03 Å
Ta: neighbours 6 O at 1.79–2.09 Å
Zn: neighbours 5 to 6 O at 1.85–2.26 Å
Si: neighbours 4 O at 1.56–1.74 Å
S: neighbours 4 O at 1.43–1.56 Å
O: neighbours 0 to 1 S at 1.43–1.56 Å, 0 to 1 Zn at 1.85–2.26 Å, 0 to 3 Na at 2.22–3.03 Å, 0 to 1 Ta at 1.79–2.09 Å, 0 to 1 Si at 1.56–1.74 Å
Volume 2830.3 Å³ per formula unit, formation energy -9775 kcal/mol

Na2La3NbP4S2O24
Space group P1 (No. 1), 108 atoms in the conventional cell
Cell: a = 8.457 Å, b = 8.530 Å, c = 24.548 Å, α = 88.30 °, β = 89.26 °, γ = 64.31 °
Na: neighbours 5 to 7 O at 2.26–3.05 Å
La: neighbours 7 to 8 O at 2.28–3.40 Å
Nb: neighbours 6 O at 1.88–2.16 Å
P: neighbours 4 O at 1.49–1.61 Å
S: neighbours 4 O at 1.45–1.52 Å
O: neighbours 0 to 1 S at 1.45–1.52 Å, 0 to 2 La at 2.28–3.40 Å, 0 to 1 P at 1.49–1.61 Å, 0 to 1 Na at 2.26–3.05 Å, 0 to 1 Nb at 1.88–2.16 Å
Volume 531.7 Å³ per formula unit, formation energy -2263 kcal/mol

Mg6Si5
Space group P1 (No. 1), 22 atoms in the conventional cell
Cell: a = 4.478 Å, b = 6.741 Å, c = 14.688 Å, α = 95.70 °, β = 92.68 °, γ = 98.05 °
Mg ×1 at 0.7499 0.0806 0.0296; neighbours 2 Si at 2.84–2.99 Å, 8 Mg at 2.93–3.44 Å
Mg ×1 at 0.1928 0.9108 0.5092; neighbours 4 Si at 2.57–2.75 Å, 8 Mg at 3.02–3.41 Å
Mg ×1 at 0.7246 0.0495 0.3849; neighbours 7 Si at 2.76–2.94 Å, 4 Mg at 3.02–3.16 Å
Mg ×1 at 0.6712 0.7611 0.6338; neighbours 5 Si at 2.75–3.05 Å, 5 Mg at 3.09–3.49 Å
Mg ×1 at 0.7797 0.5035 0.7993; neighbours 4 Si at 2.73–2.87 Å, 7 Mg at 3.11–3.42 Å
Mg ×1 at 0.3929 0.8154 0.1533; neighbours 5 Si at 2.78–3.03 Å, 5 Mg at 3.03–3.41 Å
Mg ×1 at 0.6294 0.5982 0.4001; neighbours 6 Si at 2.71–3.15 Å, 4 Mg at 3.04–3.49 Å
Mg ×1 at 0.7372 0.2373 0.5872; neighbours 6 Si at 2.71–3.10 Å, 5 Mg at 3.11–3.42 Å
Mg ×1 at 0.3274 0.7667 0.9199; neighbours 2 Si at 2.64–2.83 Å, 7 Mg at 2.93–3.41 Å
Mg ×1 at 0.2762 0.3544 0.1264; neighbours 5 Si at 2.77–2.89 Å, 6 Mg at 2.99–3.28 Å
Mg ×1 at 0.8032 0.5744 0.0184; neighbours 1 Si at 2.70 Å, 11 Mg at 3.02–3.44 Å
Mg ×1 at 0.2174 0.2941 0.9157; neighbours 3 Si at 2.62–3.06 Å, 8 Mg at 3.04–3.41 Å
Si ×1 at 0.1482 0.5416 0.5432; neighbours 2 Si at 2.37–2.43 Å, 6 Mg at 2.57–3.15 Å
Si ×1 at 0.2793 0.2674 0.4474; neighbours 2 Si at 2.37–2.42 Å, 5 Mg at 2.64–2.87 Å
Si ×1 at 0.7434 0.2144 0.2192; neighbours 3 Si at 2.43–2.57 Å, 5 Mg at 2.77–2.97 Å
Si ×1 at 0.5994 0.0919 0.8301; neighbours 2 Si at 2.32–2.53 Å, 5 Mg at 2.62–3.06 Å
Si ×1 at 0.2696 0.0767 0.6845; neighbours 3 Si at 2.40–2.53 Å, 4 Mg at 2.69–3.10 Å
Si ×1 at 0.1459 0.7975 0.3233; neighbours 2 Si at 2.44–2.47 Å, 6 Mg at 2.75–2.94 Å
Si ×1 at 0.8444 0.5729 0.2025; neighbours 2 Si at 2.44 Å, 6 Mg at 2.70–3.10 Å
Si ×1 at 0.2524 0.4341 0.6932; neighbours 2 Si at 2.41–2.43 Å, 5 Mg at 2.73–3.10 Å
Si ×1 at 0.9902 0.9083 0.7969; neighbours 2 Si at 2.32–2.40 Å, 4 Mg at 2.64–3.01 Å
Si ×1 at 0.2219 0.1492 0.2854; neighbours 4 Si at 2.42–2.57 Å, 4 Mg at 2.76–3.03 Å
Volume 218.0 Å³ per formula unit, formation energy 30 kcal/mol